Hf3Ni polymorphs (computed, ±7 meV/atom)

a) Pm-3m, 75.9 Å³ per formula unit, relative energy 258 meV/atom
   Hf: 14 Hf at 2.99–4.23 Å, 4 Ni at 2.99 Å
   Ni: 12 Hf at 2.99 Å

b) P2_1/m, 76.9 Å³ per formula unit, relative energy 0 meV/atom
   Hf: 4 Ni at 2.59–3.52 Å, 11 Hf at 3.03–4.25 Å
   Hf: 3 Ni at 2.65–3.02 Å, 12 Hf at 3.01–4.11 Å
   Hf: 4 Ni at 2.55–3.37 Å, 11 Hf at 2.90–4.25 Å
   Ni: 11 Hf at 2.55–3.52 Å

* * *

Hf3Pb polymorphs

a) I4/mmm, 87.9 Å³ per formula unit, energy above the lowest 0 meV/atom; a = 4.313 Å, c = 9.451 Å
   Hf (0.500, 0.000, 0.750): 12 Hf at 3.05–4.31 Å, 4 Pb at 3.20 Å
   Hf (0.500, 0.500, 0.000): 4 Pb at 3.05 Å, 12 Hf at 3.20–4.31 Å
   Pb (0.500, 0.500, 0.500): 12 Hf at 3.05–3.20 Å

b) Pm-3m, 86.9 Å³ per formula unit, energy above the lowest 13 meV/atom; a = 4.429 Å
   Hf (0.500, 0.000, 0.500): 8 Hf at 3.13 Å, 4 Pb at 3.13 Å
   Pb (0.000, 0.000, 0.000): 12 Hf at 3.13 Å

c) P6_3/mmc, 86.8 Å³ per formula unit, energy above the lowest 26 meV/atom; a = 6.260 Å, c = 5.113 Å
   Hf (0.331, 0.165, 0.750): 8 Hf at 3.10–3.16 Å, 4 Pb at 3.13 Å
   Pb (0.667, 0.333, 0.250): 12 Hf at 3.13 Å